Relaxed crystal structures (computed, machine-learned potential, ±5 kJ/mol per atom)

### K2H2B6O11
Space group P2_1/c (No. 14), 84 atoms in the conventional cell
Cell: a = 8.969 Å, b = 6.591 Å, c = 17.958 Å, β = 118.40 °
K ×4 at 0.6125 0.6615 0.6278; neighbours 12 O at 2.67–3.49 Å
K ×4 at 0.1710 0.9167 0.1561; neighbours 10 O at 2.70–3.43 Å
B ×4 at 0.0170 0.6014 0.8312; neighbours 3 O at 1.35–1.38 Å
B ×4 at 0.7473 0.8138 0.9862; neighbours 3 O at 1.35–1.40 Å
B ×4 at 0.4279 0.2937 0.1616; neighbours 4 O at 1.44–1.48 Å
B ×4 at 0.2645 0.9607 0.5499; neighbours 3 O at 1.35–1.38 Å
B ×4 at 0.7055 0.3238 0.1469; neighbours 3 O at 1.34–1.40 Å
B ×4 at 0.1954 0.8287 0.9481; neighbours 4 O at 1.46–1.48 Å
H ×4 at 0.5094 0.1392 0.2715; neighbours 1 O at 0.97 Å
H ×4 at 0.7938 0.5220 0.8105; neighbours 1 O at 0.97 Å
O ×4 at 0.3260 0.7085 0.4217; neighbours 2 B at 1.36–1.48 Å, 2 K at 2.74–3.37 Å
O ×4 at 0.1766 0.0494 0.9506; neighbours 2 B at 1.35–1.47 Å, 2 K at 2.78–2.94 Å
O ×4 at 0.1293 0.5085 0.2122; neighbours 1 H at 0.97 Å, 1 B at 1.37 Å, 2 K at 2.92–2.96 Å
O ×4 at 0.6712 0.5155 0.8668; neighbours 2 B at 1.37–1.48 Å, 2 K at 3.29–3.49 Å
O ×4 at 0.2237 0.3900 0.9891; neighbours 2 B at 1.38–1.40 Å, 1 K at 3.43 Å
O ×4 at 0.2490 0.7608 0.5317; neighbours 2 B at 1.35–1.46 Å, 2 K at 2.89–2.95 Å
O ×4 at 0.1457 0.9374 0.3119; neighbours 2 B at 1.38–1.40 Å, 2 K at 2.92–3.26 Å
O ×4 at 0.6464 0.6367 0.4041; neighbours 2 B at 1.35–1.47 Å, 2 K at 2.76–2.88 Å
O ×4 at 0.5778 0.7355 0.2625; neighbours 1 H at 0.97 Å, 1 B at 1.44 Å, 3 K at 2.67–3.43 Å
O ×4 at 0.0305 0.7468 0.8872; neighbours 2 B at 1.35–1.46 Å, 1 K at 2.73 Å
O ×4 at 0.6015 0.3420 0.1811; neighbours 2 B at 1.34–1.46 Å, 3 K at 2.70–3.47 Å
Volume 233.5 Å³ per formula unit, formation energy -5053 kJ/mol

---

### K2H8B4O11
Space group P2_12_12_1 (No. 19), 100 atoms in the conventional cell
Cell: a = 6.764 Å, b = 11.674 Å, c = 12.883 Å
K ×4 at 0.0302 0.0789 0.0998; neighbours 8 O at 2.71–3.35 Å
K ×4 at 0.2609 0.6530 0.0440; neighbours 8 O at 2.64–3.40 Å
B ×4 at 0.6260 0.8346 0.2013; neighbours 4 O at 1.44–1.51 Å
B ×4 at 0.5972 0.0431 0.1944; neighbours 3 O at 1.36–1.38 Å
B ×4 at 0.5366 0.4338 0.1592; neighbours 4 O at 1.45–1.50 Å
B ×4 at 0.2118 0.3464 0.1276; neighbours 3 O at 1.36–1.38 Å
H ×4 at 0.0130 0.8432 0.1910; neighbours 1 O at 0.97 Å
H ×4 at 0.5996 0.2147 0.1803; neighbours 1 O at 0.99 Å
H ×4 at 0.2390 0.8543 0.1841; neighbours 1 O at 0.98 Å
H ×4 at 0.5942 0.6737 0.1550; neighbours 1 O at 0.97 Å
H ×4 at 0.8787 0.5448 0.1533; neighbours 1 O at 0.98 Å
H ×4 at 0.9120 0.6664 0.1955; neighbours 1 O at 0.97 Å
H ×4 at 0.7973 0.3813 0.0945; neighbours 1 O at 0.97 Å
H ×4 at 0.5856 0.1653 0.0092; neighbours 1 O at 0.98 Å
O ×4 at 0.5530 0.3422 0.2349; neighbours 2 B at 1.45 Å
O ×4 at 0.2034 0.3076 0.2276; neighbours 2 B at 1.37–1.51 Å, 1 K at 3.35 Å
O ×4 at 0.5020 0.5448 0.2135; neighbours 2 B at 1.36–1.49 Å, 1 K at 3.00 Å
O ×4 at 0.9785 0.5938 0.1860; neighbours 2 H at 0.97 Å, 2 K at 2.73–2.77 Å
O ×4 at 0.6643 0.9453 0.1492; neighbours 2 B at 1.36–1.48 Å, 2 K at 2.82–2.99 Å
O ×4 at 0.6347 0.1441 0.1420; neighbours 1 H at 0.99 Å, 1 B at 1.38 Å, 1 K at 2.83 Å
O ×4 at 0.1191 0.8553 0.1414; neighbours 2 H at 0.97 Å, 3 K at 2.73–3.40 Å
O ×4 at 0.6126 0.7480 0.1225; neighbours 1 H at 0.97 Å, 1 B at 1.44 Å, 2 K at 2.64–2.81 Å
O ×4 at 0.7114 0.4474 0.0954; neighbours 1 H at 0.97 Å, 1 B at 1.45 Å, 1 K at 2.81 Å
O ×4 at 0.3618 0.4124 0.0908; neighbours 2 B at 1.36–1.50 Å, 2 K at 2.71–2.95 Å
O ×4 at 0.0603 0.3122 0.0627; neighbours 1 H at 0.98 Å, 1 B at 1.38 Å, 1 K at 2.77 Å
Volume 254.3 Å³ per formula unit, formation energy -4706 kJ/mol

---

### KH6B3O8
Space group C2/c (No. 15), 144 atoms in the conventional cell
Cell: a = 18.650 Å, b = 6.336 Å, c = 14.620 Å, β = 115.98 °
K ×4 at 0.0000 0.8854 0.7500; neighbours 10 O at 2.74–3.30 Å
K ×4 at 0.2500 0.7500 0.0000; neighbours 6 O at 2.80–2.85 Å
B ×8 at 0.1518 0.9342 0.6236; neighbours 2 O at 1.24–1.28 Å
B ×8 at 0.9401 0.4770 0.6248; neighbours 3 O at 1.28–1.44 Å
B ×8 at 0.0698 0.5248 0.6113; neighbours 2 O at 1.23–1.30 Å
H ×8 at 0.2613 0.2832 0.8984; neighbours 1 O at 1.03 Å
H ×8 at 0.1562 0.1767 0.8871; neighbours 1 O at 0.97 Å
H ×8 at 0.2592 0.7772 0.7985
H ×8 at 0.9776 0.8910 0.4052; neighbours 1 O at 0.98 Å
H ×8 at 0.3241 0.5792 0.6958; neighbours 1 O at 0.97 Å
H ×8 at 0.2247 0.7032 0.7821
O ×8 at 0.1103 0.9845 0.6673; neighbours 1 B at 1.24 Å, 1 K at 2.88 Å
O ×8 at 0.1980 0.9051 0.5804; neighbours 1 H at 1.03 Å, 1 B at 1.28 Å, 1 K at 2.85 Å
O ×8 at 0.1348 0.4905 0.6119; neighbours 1 B at 1.23 Å
O ×8 at 0.8912 0.5760 0.6490; neighbours 1 B at 1.28 Å, 2 K at 2.74–2.80 Å
O ×8 at 0.9716 0.1764 0.5496; neighbours 1 H at 0.98 Å, 1 O at 1.45 Å, 1 K at 3.30 Å
O ×8 at 0.0021 0.5795 0.6089; neighbours 2 B at 1.30–1.43 Å, 1 K at 2.84 Å
O ×8 at 0.3001 0.6174 0.6241; neighbours 2 H at 0.97 Å, 1 K at 2.85 Å
O ×8 at 0.0587 0.2505 0.8799; neighbours 1 B at 1.44 Å, 1 O at 1.45 Å, 1 K at 2.89 Å
Volume 194.1 Å³ per formula unit, formation energy -2498 kJ/mol

---

### K2H9B10O
Space group P2_1/c (No. 14), 88 atoms in the conventional cell
Cell: a = 6.898 Å, b = 12.909 Å, c = 11.463 Å, β = 98.60 °
K ×4 at 0.7121 0.1479 0.1118; neighbours 5 H at 2.63–2.90 Å, 1 O at 2.78 Å, 9 B at 3.06–3.48 Å
K ×4 at 0.2598 0.0867 0.5818; neighbours 7 H at 2.56–2.90 Å, 1 O at 2.74 Å, 8 B at 3.08–3.24 Å
B ×4 at 0.9583 0.9565 0.1929; neighbours 1 H at 1.20 Å, 5 B at 1.71–1.83 Å, 2 K at 3.06–3.23 Å
B ×4 at 0.2889 0.9173 0.3765; neighbours 1 H at 1.20 Å, 4 B at 1.69 Å, 3 K at 3.08–3.48 Å
B ×4 at 0.2977 0.9677 0.1291; neighbours 1 H at 1.19 Å, 5 B at 1.72–1.82 Å, 1 K at 3.13 Å
B ×4 at 0.0560 0.9830 0.0678; neighbours 5 B at 1.69–1.72 Å, 2 K at 3.26–3.28 Å
B ×4 at 0.1079 0.0017 0.3260; neighbours 1 H at 1.20 Å, 5 B at 1.69–1.82 Å, 2 K at 3.11–3.16 Å
B ×4 at 0.3351 0.8707 0.2442; neighbours 1 H at 1.20 Å, 5 B at 1.71–1.83 Å, 2 K at 3.23–3.36 Å
B ×4 at 0.3502 0.0087 0.2812; neighbours 1 H at 1.20 Å, 5 B at 1.70–1.83 Å, 1 K at 3.16 Å
B ×4 at 0.1174 0.8654 0.1343; neighbours 1 H at 1.20 Å, 5 B at 1.72–1.82 Å, 1 K at 3.22 Å
B ×4 at 0.0939 0.8642 0.2892; neighbours 1 H at 1.19 Å, 5 B at 1.70–1.82 Å, 2 K at 3.10–3.23 Å
B ×4 at 0.1400 0.0592 0.1870; neighbours 1 H at 1.19 Å, 5 B at 1.71–1.83 Å, 1 K at 3.16 Å
H ×4 at 0.1248 0.1512 0.1804; neighbours 1 B at 1.19 Å, 1 K at 2.84 Å
H ×4 at 0.0865 0.7863 0.0802; neighbours 1 B at 1.20 Å, 1 K at 2.90 Å
H ×4 at 0.4595 0.8061 0.2408; neighbours 1 B at 1.20 Å
H ×4 at 0.0049 0.7953 0.3258; neighbours 1 B at 1.19 Å, 2 K at 2.71–2.74 Å
H ×4 at 0.7839 0.9584 0.1899; neighbours 1 B at 1.20 Å, 2 K at 2.63–2.74 Å
H ×4 at 0.3621 0.8949 0.4746; neighbours 1 B at 1.20 Å, 2 K at 2.79–2.90 Å
H ×4 at 0.4252 0.9782 0.0705; neighbours 1 B at 1.19 Å, 1 K at 2.71 Å
H ×4 at 0.0247 0.0530 0.3904; neighbours 1 B at 1.20 Å, 2 K at 2.56–2.72 Å
H ×4 at 0.4867 0.0657 0.3092; neighbours 1 B at 1.20 Å, 1 K at 2.80 Å
O ×4 at 0.6728 0.7908 0.9625; neighbours 2 K at 2.74–2.78 Å
Volume 252.3 Å³ per formula unit, formation energy -391 kJ/mol